## Relaxed crystal structures (computed, from a machine-learned potential, ±0.03 eV per atom)

Na3ScCl6
Space group P2_1/c (No. 14), 20 atoms in the conventional cell
Cell: a = 6.620 Å, b = 7.091 Å, c = 11.781 Å, β = 123.59 °
Na ×4 at 0.2131 0.9171 0.7435; neighbours 7 Cl at 2.78–3.41 Å
Na ×2 at 0.0000 0.0000 0.0000; neighbours 6 Cl at 2.69–2.80 Å
Sc ×2 at 0.5000 0.5000 0.0000; neighbours 6 Cl at 2.47–2.49 Å
Cl ×4 at 0.4028 0.5558 0.7659; neighbours 1 Sc at 2.49 Å, 3 Na at 2.78–2.80 Å
Cl ×4 at 0.7410 0.7963 0.0756; neighbours 1 Sc at 2.49 Å, 3 Na at 2.74–3.02 Å
Cl ×4 at 0.1319 0.6777 0.9372; neighbours 1 Sc at 2.47 Å, 4 Na at 2.69–3.41 Å
Volume 230.3 Å³ per formula unit, formation energy -22.77 eV per formula unit

Cr3P4O16
Space group P1 (No. 1), 69 atoms in the conventional cell
Cell: a = 7.435 Å, b = 8.569 Å, c = 12.797 Å, α = 86.29 °, β = 89.77 °, γ = 89.85 °
Cr: neighbours 5 to 6 O at 1.73–2.30 Å
P: neighbours 4 O at 1.44–1.64 Å
O: neighbours 1 P at 1.44–1.64 Å, 0 to 2 Cr at 1.73–2.30 Å
Volume 271.2 Å³ per formula unit, formation energy -48.33 eV per formula unit

Li2Fe3WO8
Space group Cm (No. 8), 56 atoms in the conventional cell
Cell: a = 10.210 Å, b = 5.899 Å, c = 9.625 Å, β = 90.10 °
Li ×2 at 0.3330 0.0000 0.0920; neighbours 4 O at 1.94–1.99 Å
Li ×2 at 0.9994 0.0000 0.0136; neighbours 4 O at 1.81–2.03 Å
Li ×2 at 0.9966 0.0000 0.5154; neighbours 4 O at 1.81–2.06 Å
Li ×2 at 0.6681 0.0000 0.5916; neighbours 4 O at 1.92–1.97 Å
Fe ×2 at 0.1720 0.0000 0.7863; neighbours 6 O at 1.94–2.21 Å
Fe ×4 at 0.4144 0.7603 0.7808; neighbours 6 O at 1.91–2.19 Å
Fe ×4 at 0.5843 0.7606 0.2836; neighbours 6 O at 1.93–2.17 Å
Fe ×2 at 0.8280 0.0000 0.2830; neighbours 6 O at 1.93–2.17 Å
W ×2 at 0.3305 0.0000 0.5098; neighbours 6 O at 1.86–2.07 Å
W ×2 at 0.6658 0.0000 0.0091; neighbours 6 O at 1.85–2.05 Å
O ×2 at 0.1730 0.0000 0.4121; neighbours 1 W at 1.86 Å, 1 Li at 2.06 Å, 2 Fe at 2.17 Å
O ×4 at 0.2666 0.7755 0.6431; neighbours 1 W at 1.96 Å, 1 Li at 1.97 Å, 2 Fe at 2.01–2.14 Å
O ×2 at 0.3365 0.0000 0.8907; neighbours 1 Li at 1.94 Å, 3 Fe at 1.94–1.96 Å
O ×2 at 0.9991 0.0000 0.7031; neighbours 1 Li at 1.81 Å, 3 Fe at 1.91–1.94 Å
O ×2 at 0.5001 0.5000 0.2014; neighbours 1 Li at 1.81 Å, 3 Fe at 1.93 Å
O ×4 at 0.4160 0.7631 0.4109; neighbours 1 W at 1.90 Å, 1 Li at 2.02 Å, 2 Fe at 2.11–2.17 Å
O ×2 at 0.4834 0.0000 0.6510; neighbours 1 Li at 1.97 Å, 2 Fe at 2.01 Å, 1 W at 2.07 Å
O ×4 at 0.5827 0.7642 0.9183; neighbours 1 W at 1.85 Å, 1 Li at 2.00 Å, 2 Fe at 2.17–2.21 Å
O ×2 at 0.5187 0.0000 0.1532; neighbours 1 Li at 1.98 Å, 2 Fe at 2.00 Å, 1 W at 2.05 Å
O ×4 at 0.7392 0.7803 0.1512; neighbours 1 Li at 1.99 Å, 2 Fe at 2.03 Å, 1 W at 2.03 Å
O ×2 at 0.6684 0.0000 0.3921; neighbours 1 Li at 1.92 Å, 3 Fe at 1.94 Å
O ×2 at 0.8243 0.0000 0.9124; neighbours 1 W at 1.87 Å, 1 Li at 2.03 Å, 2 Fe at 2.19 Å
Volume 144.9 Å³ per formula unit, formation energy -27.58 eV per formula unit